# Relaxed crystal structure (computed, ±0.03 eV/atom)

### BaCl2O2
Space group P2_1/c (No. 14), 20 atoms in the conventional cell
Cell: a = 4.914 Å, b = 11.136 Å, c = 9.016 Å, β = 121.90 °
Ba ×4 at 0.5899 0.6758 0.8495; neighbours 5 O at 2.73–3.30 Å, 8 Cl at 3.10–3.99 Å
Cl ×4 at 0.3179 0.6119 0.0873; neighbours 4 Ba at 3.10–3.24 Å
Cl ×4 at 0.9924 0.5263 0.3221; neighbours 1 O at 1.73 Å, 4 Ba at 3.31–3.99 Å
O ×4 at 0.7220 0.5863 0.5970; neighbours 1 O at 1.44 Å, 1 Cl at 1.73 Å, 2 Ba at 2.86–3.30 Å
O ×4 at 0.8874 0.6996 0.6567; neighbours 1 O at 1.44 Å, 3 Ba at 2.73–2.94 Å
Volume 104.7 Å³ per formula unit, formation energy -1.462 eV/atom

---

# Relaxed crystal structures (±6 kJ/mol per atom)

MgMn4O6
Space group P2_1 (No. 4), 22 atoms in the conventional cell
Cell: a = 3.187 Å, b = 15.664 Å, c = 4.971 Å, β = 94.20 °
Mg ×2; neighbours 4 O at 1.95–2.00 Å
Mn ×2; neighbours 6 O at 1.90–2.55 Å
Mn ×2; neighbours 6 O at 1.90–2.60 Å
Mn ×2; neighbours 5 O at 2.05–2.41 Å
Mn ×2; neighbours 5 O at 2.05–2.41 Å
O ×2; neighbours 6 Mn at 1.92–2.60 Å
O ×2; neighbours 2 Mg at 1.95–1.98 Å, 2 Mn at 2.05 Å
O ×2; neighbours 3 Mn at 1.91–2.08 Å, 1 Mg at 2.00 Å
O ×2; neighbours 3 Mn at 1.91–2.09 Å, 1 Mg at 2.00 Å
O ×2; neighbours 4 Mn at 1.90–2.29 Å
O ×2; neighbours 4 Mn at 1.90–2.28 Å
Volume 123.8 Å³ per formula unit, formation energy −2348 kJ/mol

Co2Te3O8
Space group C2/c (No. 15), 52 atoms in the conventional cell
Cell: a = 12.605 Å, b = 5.187 Å, c = 11.557 Å, β = 98.84 °
Co ×8; neighbours 6 O at 2.02–2.28 Å
Te ×4; neighbours 4 O at 1.87–2.08 Å
Te ×8; neighbours 4 O at 1.87–2.33 Å
O ×8; neighbours 2 Te at 1.92–2.33 Å, 2 Co at 2.12–2.28 Å
O ×8; neighbours 1 Te at 1.87 Å, 2 Co at 2.04–2.05 Å
O ×8; neighbours 2 Te at 1.94–2.08 Å, 1 Co at 2.16 Å
O ×8; neighbours 1 Te at 1.87 Å, 1 Co at 2.02 Å
Volume 186.7 Å³ per formula unit, formation energy −1545 kJ/mol

Pm2ZnIn
Space group Fm-3m (No. 225), 16 atoms in the conventional cell
Cell: a = 7.446 Å
Pm ×8; neighbours 4 Zn at 3.22 Å, 4 In at 3.22 Å, 6 Pm at 3.72 Å
Zn ×4; neighbours 8 Pm at 3.22 Å
In ×4; neighbours 8 Pm at 3.22 Å
Volume 103.2 Å³ per formula unit, formation energy −186 kJ/mol

Mg2CeAg
Space group Fm-3m (No. 225), 16 atoms in the conventional cell
Cell: a = 7.141 Å
Ce ×4; neighbours 8 Mg at 3.09 Å, 6 Ag at 3.57 Å, 12 Ce at 5.05 Å
Mg ×8; neighbours 4 Ce at 3.09 Å, 4 Ag at 3.09 Å
Ag ×4; neighbours 8 Mg at 3.09 Å, 6 Ce at 3.57 Å
Volume 91.0 Å³ per formula unit, formation energy −34 kJ/mol

Cs4Re6Se13
Space group C2/c (No. 15), 92 atoms in the conventional cell
Cell: a = 10.265 Å, b = 17.734 Å, c = 14.134 Å, β = 101.10 °
Cs ×8; neighbours 11 Se at 3.41–4.22 Å
Cs ×8; neighbours 9 Se at 3.36–4.53 Å
Re ×8; neighbours 5 Se at 2.51–2.64 Å, 4 Re at 2.63–2.66 Å
Re ×8; neighbours 5 Se at 2.52–2.56 Å, 4 Re at 2.62–2.64 Å
Re ×8; neighbours 5 Se at 2.49–2.57 Å, 4 Re at 2.62–2.66 Å
Se ×8; neighbours 3 Re at 2.50–2.53 Å, 2 Cs at 3.41–3.49 Å
Se ×8; neighbours 3 Re at 2.52–2.53 Å, 3 Cs at 3.56–3.75 Å
Se ×8; neighbours 3 Re at 2.49–2.53 Å, 1 Cs at 3.36 Å
Se ×4; neighbours 2 Re at 2.57 Å, 4 Cs at 3.42–4.12 Å
Se ×8; neighbours 3 Re at 2.53 Å, 4 Cs at 3.88–4.22 Å
Se ×8; neighbours 1 Se at 2.44 Å, 1 Re at 2.64 Å, 4 Cs at 3.52–4.53 Å
Se ×8; neighbours 1 Se at 2.39 Å, 1 Re at 2.56 Å, 4 Cs at 3.44–4.00 Å
Volume 631.2 Å³ per formula unit, formation energy −1699 kJ/mol

Tb2Co7B3
Space group P6/mmm (No. 191), 24 atoms in the conventional cell
Cell: a = 5.042 Å, c = 12.701 Å
Tb ×1; neighbours 18 Co at 2.91–3.20 Å, 2 Tb at 3.32 Å
Tb ×1; neighbours 6 B at 2.91 Å, 12 Co at 2.92 Å, 2 Tb at 3.04 Å
Tb ×2; neighbours 12 Co at 2.86–2.97 Å, 6 B at 2.91 Å, 2 Tb at 3.04–3.32 Å
Co ×2; neighbours 9 Co at 2.45–2.91 Å, 3 Tb at 2.91 Å
Co ×6; neighbours 2 B at 2.05 Å, 7 Co at 2.45–2.91 Å, 4 Tb at 2.86–3.20 Å
Co ×6; neighbours 4 B at 2.07 Å, 6 Co at 2.52–2.93 Å, 4 Tb at 2.92–2.97 Å
B ×2; neighbours 6 Co at 2.07 Å, 3 Tb at 2.91 Å
B ×4; neighbours 6 Co at 2.05–2.07 Å, 3 Tb at 2.91 Å
Volume 139.8 Å³ per formula unit, formation energy −419 kJ/mol

ThFe3
Space group R-3m (No. 166), 36 atoms in the conventional cell
Cell: a = 5.182 Å, c = 25.035 Å
Th ×6; neighbours 12 Fe at 3.00–3.16 Å, 4 Th at 3.25–3.54 Å
Th ×3; neighbours 18 Fe at 2.99–3.29 Å, 2 Th at 3.54 Å
Fe ×18; neighbours 7 Fe at 2.51–2.61 Å, 5 Th at 3.00–3.29 Å
Fe ×6; neighbours 9 Fe at 2.51–2.99 Å, 3 Th at 2.99 Å
Fe ×3; neighbours 6 Fe at 2.61 Å, 6 Th at 3.06 Å
Volume 64.7 Å³ per formula unit, formation energy −10 kJ/mol

DyNiGe3
Space group Cmmm (No. 65), 20 atoms in the conventional cell
Cell: a = 4.053 Å, b = 21.433 Å, c = 4.046 Å
Dy ×4; neighbours 10 Ge at 3.05–3.19 Å, 4 Ni at 3.12 Å, 6 Dy at 4.05–4.06 Å
Ni ×4; neighbours 5 Ge at 2.27–2.33 Å, 4 Dy at 3.12 Å
Ge ×4; neighbours 1 Ni at 2.27 Å, 2 Ge at 2.48 Å, 6 Dy at 3.05–3.19 Å
Ge ×4; neighbours 2 Ni at 2.33 Å, 5 Ge at 2.45–2.86 Å, 2 Dy at 3.12 Å
Ge ×4; neighbours 2 Ni at 2.33 Å, 5 Ge at 2.45–2.86 Å, 2 Dy at 3.12 Å
Volume 87.9 Å³ per formula unit, formation energy −312 kJ/mol